Crystal structures (computed, ±5 kJ/mol per atom)

NaH8NSeO6
Space group P2_12_12_1 (No. 19), 68 atoms in the conventional cell
Cell: a = 6.141 Å, b = 8.414 Å, c = 13.131 Å
Na ×4 at 0.1004 0.7426 0.4907; neighbours 6 O at 2.32–2.43 Å
H ×4 at 0.8163 0.7750 0.3126; neighbours 1 O at 0.97 Å
H ×4 at 0.7752 0.5996 0.3460; neighbours 1 O at 0.97 Å
H ×4 at 0.6341 0.5211 0.0887; neighbours 1 O at 0.97 Å
H ×4 at 0.3712 0.8961 0.3274; neighbours 1 O at 0.97 Å
H ×4 at 0.1972 0.7543 0.1451; neighbours 1 N at 1.03 Å
H ×4 at 0.1191 0.5840 0.2008; neighbours 1 N at 1.03 Å
H ×4 at 0.1540 0.5897 0.0745; neighbours 1 N at 1.03 Å
H ×4 at 0.9445 0.6856 0.1238; neighbours 1 N at 1.03 Å
Se ×4 at 0.6190 0.9050 0.1310; neighbours 4 O at 1.63 Å
N ×4 at 0.6034 0.8463 0.8633; neighbours 4 H at 1.03 Å
O ×4 at 0.8093 0.9260 0.2171; neighbours 1 Se at 1.64 Å
O ×4 at 0.3776 0.9157 0.1851; neighbours 1 Se at 1.65 Å
O ×4 at 0.6523 0.7316 0.0772; neighbours 1 Se at 1.63 Å
O ×4 at 0.8610 0.9576 0.5432; neighbours 1 Se at 1.64 Å, 2 Na at 2.37–2.43 Å
O ×4 at 0.3328 0.7989 0.6307; neighbours 2 H at 0.97 Å, 2 Na at 2.32–2.38 Å
O ×4 at 0.3572 0.9068 0.4009; neighbours 2 H at 0.97 Å, 2 Na at 2.41 Å
Volume 169.6 Å³ per formula unit, formation energy -1699 kJ/mol

Li3Fe2Ge3O12
Space group Ia-3d (No. 230), 160 atoms in the conventional cell
Cell: a = 11.747 Å
Li ×24 at 0.3750 0.5000 0.2500; neighbours 8 O at 2.25–2.39 Å
Fe ×16 at 0.5000 0.0000 0.5000; neighbours 6 O at 1.86 Å
Ge ×24 at 0.0000 0.7500 0.6250; neighbours 4 O at 1.75 Å
O ×96 at 0.3526 0.4707 0.0499; neighbours 1 Ge at 1.75 Å, 1 Fe at 1.86 Å, 2 Li at 2.25–2.39 Å
Volume 202.6 Å³ per formula unit, formation energy -3311 kJ/mol
Same arrangement of atoms: Mg3W2Si3O12, Ho3Sc2Al3O12, Zn3Co2Si3O12, Mg2Y3Ge3O12

Hf5Te4
Space group I4/m (No. 87), 18 atoms in the conventional cell
Cell: a = 10.612 Å, c = 3.758 Å
Hf ×8 at 0.1329 0.8100 0.5000; neighbours 5 Te at 2.89 Å, 8 Hf at 3.10–3.76 Å
Hf ×2 at 0.0000 0.0000 0.0000; neighbours 4 Te at 3.09 Å, 10 Hf at 3.10–3.76 Å
Te ×8 at 0.2135 0.5501 0.5000; neighbours 6 Hf at 2.89–3.09 Å
Volume 211.6 Å³ per formula unit, formation energy -700 kJ/mol
Same arrangement of atoms: Zr5Te4, Mo5As4, Ta5Sb4, Nb5Sb4

Li2NbO3
Space group P-1 (No. 2), 12 atoms in the conventional cell
Cell: a = 4.997 Å, b = 5.152 Å, c = 5.235 Å, α = 102.90 °, β = 115.79 °, γ = 101.88 °
Li ×2 at 0.7397 0.2197 0.2721; neighbours 6 O at 1.99–2.39 Å
Li ×2 at 0.3794 0.2705 0.5461; neighbours 5 O at 1.99–2.15 Å
Nb ×2 at 0.0669 0.2722 0.9097; neighbours 6 O at 1.93–2.20 Å, 1 Nb at 2.66 Å
O ×2 at 0.8229 0.4829 0.6609; neighbours 4 Li at 1.99–2.23 Å, 2 Nb at 2.04–2.08 Å
O ×2 at 0.7070 0.9971 0.8623; neighbours 2 Nb at 1.93–2.20 Å, 3 Li at 2.00–2.11 Å
O ×1 at 0.0000 0.0000 0.5000; neighbours 4 Li at 1.99–2.06 Å, 2 Nb at 2.13 Å
O ×1 at 0.5000 0.5000 0.0000; neighbours 2 Nb at 2.03 Å, 4 Li at 2.15–2.39 Å
Volume 55.5 Å³ per formula unit, formation energy -1487 kJ/mol

Cs4Sb2O5
Space group Cm (No. 8), 22 atoms in the conventional cell
Cell: a = 10.475 Å, b = 6.895 Å, c = 8.093 Å, β = 99.34 °
Cs ×2 at 0.5047 0.5000 0.0091; neighbours 4 O at 2.89–2.94 Å
Cs ×2 at 0.4972 0.5000 0.4974; neighbours 6 O at 3.05–3.50 Å
Cs ×2 at 0.1596 0.5000 0.1465; neighbours 7 O at 2.96–3.40 Å
Cs ×2 at 0.8285 0.5000 0.8475; neighbours 6 O at 3.13–3.22 Å
Sb ×2 at 0.1528 0.5000 0.6799; neighbours 3 O at 1.91–1.99 Å
Sb ×2 at 0.8581 0.5000 0.3386; neighbours 3 O at 1.91–2.01 Å
O ×4 at 0.0820 0.2852 0.7830; neighbours 1 Sb at 1.91 Å, 5 Cs at 2.89–3.28 Å
O ×4 at 0.8749 0.7135 0.1941; neighbours 1 Sb at 1.91 Å, 5 Cs at 2.94–3.40 Å
O ×2 at 0.0422 0.5000 0.4556; neighbours 2 Sb at 1.99–2.01 Å, 3 Cs at 2.96–3.50 Å
Volume 288.4 Å³ per formula unit, formation energy -1826 kJ/mol

Pm2IrNi
Space group Fm-3m (No. 225), 16 atoms in the conventional cell
Cell: a = 6.900 Å
Pm ×8 at 0.2500 0.2500 0.2500; neighbours 4 Ir at 2.99 Å, 4 Ni at 2.99 Å, 18 Pm at 3.45–4.88 Å
Ni ×4 at 0.0000 0.0000 0.0000; neighbours 8 Pm at 2.99 Å
Ir ×4 at 0.5000 0.5000 0.5000; neighbours 8 Pm at 2.99 Å
Volume 82.1 Å³ per formula unit, formation energy -198 kJ/mol